Relaxed crystal structures (calculated, ±0.05 eV per atom)

Cr2FeSe3S
Space group Cm (No. 8), 14 atoms in the conventional cell
Cell: a = 13.074 Å, b = 3.554 Å, c = 6.215 Å, β = 116.83 °
Cr ×2 at 0.2404 0.5000 0.7319; neighbours 1 S at 2.45 Å, 5 Se at 2.48–2.55 Å
Cr ×2 at 0.2538 0.0000 0.2670; neighbours 4 Se at 2.47–2.52 Å, 2 S at 2.48 Å
Fe ×2 at 0.0061 0.0000 0.9947; neighbours 2 S at 2.51 Å, 4 Se at 2.56–2.62 Å
Se ×2 at 0.3668 0.0000 0.0276; neighbours 3 Cr at 2.52–2.55 Å, 2 Fe at 2.62 Å
Se ×2 at 0.3744 0.5000 0.5411; neighbours 3 Cr at 2.47–2.52 Å, 1 Fe at 2.56 Å
Se ×2 at 0.1195 0.0000 0.4565; neighbours 3 Cr at 2.48–2.52 Å, 1 Fe at 2.57 Å
S ×2 at 0.1392 0.5000 0.9811; neighbours 3 Cr at 2.45–2.48 Å, 2 Fe at 2.51 Å
Volume 128.9 Å³ per formula unit, formation energy -4.61 eV per formula unit

MgIn2Se4
Space group Pnma (No. 62), 28 atoms in the conventional cell
Cell: a = 13.452 Å, b = 7.918 Å, c = 6.584 Å
Mg ×4 at 0.5974 0.7500 0.4234; neighbours 4 Se at 2.52–2.56 Å
In ×4 at 0.5000 0.5000 0.0000; neighbours 6 Se at 2.66–2.78 Å
In ×4 at 0.7302 0.2500 0.4979; neighbours 6 Se at 2.66–2.86 Å
Se ×8 at 0.6697 0.4982 0.2332; neighbours 1 Mg at 2.55 Å, 3 In at 2.75–2.86 Å
Se ×4 at 0.5740 0.2500 0.7447; neighbours 1 Mg at 2.56 Å, 3 In at 2.66–2.78 Å
Se ×4 at 0.5916 0.7500 0.8055; neighbours 1 Mg at 2.52 Å, 3 In at 2.66–2.71 Å
Volume 175.3 Å³ per formula unit, formation energy -5.86 eV per formula unit

BaCr2P4O14
Space group P-1 (No. 2), 21 atoms in the conventional cell
Cell: a = 6.117 Å, b = 6.166 Å, c = 7.755 Å, α = 96.50 °, β = 101.67 °, γ = 105.58 °
Ba ×1 at 0.0000 0.0000 0.0000; neighbours 10 O at 2.74–3.06 Å
Cr ×2 at 0.6243 0.3076 0.7744; neighbours 6 O at 1.94–2.00 Å
P ×2 at 0.8201 0.5386 0.1959; neighbours 4 O at 1.51–1.59 Å
P ×2 at 0.5180 0.7526 0.6644; neighbours 4 O at 1.49–1.60 Å
O ×2 at 0.9297 0.3149 0.7289; neighbours 1 P at 1.51 Å, 1 Cr at 1.96 Å, 1 Ba at 3.06 Å
O ×2 at 0.6846 0.6346 0.7624; neighbours 1 P at 1.53 Å, 1 Cr at 1.97 Å, 1 Ba at 2.74 Å
O ×2 at 0.6710 0.6977 0.1591; neighbours 1 P at 1.52 Å, 1 Cr at 1.97 Å, 1 Ba at 2.93 Å
O ×2 at 0.5676 0.9804 0.7850; neighbours 1 P at 1.52 Å, 1 Cr at 1.97 Å, 1 Ba at 2.79 Å
O ×2 at 0.5356 0.7677 0.4770; neighbours 1 P at 1.49 Å, 1 Cr at 1.94 Å
O ×2 at 0.2571 0.6002 0.6541; neighbours 2 P at 1.59 Å
O ×2 at 0.2130 0.6405 0.9667; neighbours 1 P at 1.52 Å, 1 Cr at 2.00 Å, 1 Ba at 2.87 Å
Volume 271.5 Å³ per formula unit, formation energy -56.32 eV per formula unit

EuB2H8
Space group Pbcn (No. 60), 44 atoms in the conventional cell
Cell: a = 6.792 Å, b = 8.299 Å, c = 7.254 Å
Eu ×4 at 0.5000 0.1312 0.7500; neighbours 16 H at 2.53–2.98 Å, 6 B at 2.84–3.10 Å
B ×8 at 0.7584 0.3944 0.9321; neighbours 4 H at 1.21 Å, 3 Eu at 2.84–3.10 Å
H ×8 at 0.6643 0.4024 0.7903; neighbours 1 B at 1.21 Å, 2 Eu at 2.53–2.98 Å
H ×8 at 0.9248 0.3470 0.8965; neighbours 1 B at 1.22 Å, 2 Eu at 2.62–2.64 Å
H ×8 at 0.7656 0.5293 0.9988; neighbours 1 B at 1.22 Å, 2 Eu at 2.55–2.76 Å
H ×8 at 0.6840 0.3050 0.0451; neighbours 1 B at 1.22 Å, 2 Eu at 2.66–2.87 Å
Volume 102.2 Å³ per formula unit, formation energy -4.36 eV per formula unit

Tm5Pt2In4
Space group Pbam (No. 55), 22 atoms in the conventional cell
Cell: a = 7.928 Å, b = 17.853 Å, c = 3.551 Å
Tm ×4 at 0.1195 0.4172 0.5000; neighbours 2 Pt at 2.79 Å, 6 In at 3.16–3.30 Å, 6 Tm at 3.36–3.88 Å
Tm ×4 at 0.2410 0.2205 0.5000; neighbours 4 Pt at 2.89 Å, 6 In at 3.27–3.33 Å, 7 Tm at 3.55–4.38 Å
Tm ×2 at 0.0000 0.0000 0.5000; neighbours 8 In at 3.16–3.25 Å, 6 Tm at 3.36–4.38 Å
In ×4 at 0.4245 0.3509 0.0000; neighbours 2 Pt at 2.88–3.28 Å, 8 Tm at 3.22–3.33 Å, 1 In at 3.25 Å
In ×4 at 0.2913 0.0680 0.0000; neighbours 1 Pt at 2.93 Å, 8 Tm at 3.16–3.30 Å, 1 In at 3.25 Å
Pt ×4 at 0.0241 0.3042 0.0000; neighbours 6 Tm at 2.79–2.90 Å, 3 In at 2.88–3.28 Å
Volume 251.3 Å³ per formula unit, formation energy -9.96 eV per formula unit

Cl2
Space group Cmce (No. 64), 8 atoms in the conventional cell
Cell: a = 6.059 Å, b = 4.435 Å, c = 8.148 Å
Cl ×8 at 0.0000 0.6239 0.1020; neighbours 1 Cl at 1.99 Å
Volume 54.7 Å³ per formula unit, formation energy -0.32 eV per formula unit

Hf2Mn
Space group Fd-3m (No. 227), 96 atoms in the conventional cell, origin choice 2
Cell: a = 12.046 Å
Hf ×16 at 0.5000 0.2500 0.2500; neighbours 6 Mn at 2.63 Å, 12 Hf at 3.09–4.26 Å
Hf ×48 at 0.3750 0.3750 0.6856; neighbours 4 Mn at 2.81–3.08 Å, 10 Hf at 3.09–3.23 Å
Mn ×32 at 0.2888 0.9612 0.9612; neighbours 9 Hf at 2.63–3.08 Å, 3 Mn at 2.94 Å
Volume 54.6 Å³ per formula unit, formation energy -0.31 eV per formula unit
Same arrangement of atoms: Hf2Pd, Ti2Fe, Zr2Fe, Ti2Ni

W2Te3Se
Space group P3m1 (No. 156), 12 atoms in the conventional cell
Cell: a = 3.450 Å, c = 36.671 Å
Te ×1 at 0.3333 0.6667 0.7071; neighbours 3 W at 2.70 Å
Te ×1 at 0.6667 0.3333 0.0491; neighbours 3 W at 2.70 Å
Te ×1 at 0.6667 0.3333 0.4148; neighbours 3 W at 2.71 Å
Te ×1 at 0.6667 0.3333 0.1490; neighbours 3 W at 2.71 Å
Te ×1 at 0.6667 0.3333 0.5147; neighbours 3 W at 2.71 Å
Te ×1 at 0.3333 0.6667 0.6072; neighbours 3 W at 2.71 Å
W ×1 at 0.3333 0.6667 0.0990; neighbours 6 Te at 2.70 Å, 6 W at 3.45 Å
W ×1 at 0.3333 0.6667 0.4647; neighbours 6 Te at 2.71 Å, 6 W at 3.45 Å
W ×1 at 0.6667 0.3333 0.2820; neighbours 6 Se at 2.56 Å
W ×1 at 0.6667 0.3333 0.6572; neighbours 6 Te at 2.70 Å, 6 W at 3.45 Å
Se ×1 at 0.3333 0.6667 0.3260; neighbours 3 W at 2.56 Å
Se ×1 at 0.3333 0.6667 0.2380; neighbours 3 W at 2.56 Å
Volume 189.0 Å³ per formula unit, formation energy -1.28 eV per formula unit
Same arrangement of atoms: Mo2Te3S